Crystal structures (calculated, ±0.05 eV per atom)

### MgP4O11
Space group P2_1/c (No. 14), 64 atoms in the conventional cell
Cell: a = 5.315 Å, b = 22.149 Å, c = 7.420 Å, β = 110.77 °
Mg ×4 at 0.9981 0.6138 0.8669; neighbours 6 O at 2.02–2.09 Å
P ×4 at 0.6970 0.0713 0.1927; neighbours 4 O at 1.45–1.57 Å
P ×4 at 0.4021 0.1949 0.4688; neighbours 4 O at 1.46–1.62 Å
P ×4 at 0.3954 0.9647 0.2022; neighbours 4 O at 1.46–1.63 Å
P ×4 at 0.3303 0.3213 0.5551; neighbours 4 O at 1.46–1.57 Å
O ×4 at 0.6565 0.3379 0.0204; neighbours 1 P at 1.46 Å, 1 Mg at 2.03 Å
O ×4 at 0.2103 0.5459 0.8045; neighbours 1 P at 1.46 Å, 1 Mg at 2.03 Å
O ×4 at 0.6552 0.5659 0.7463; neighbours 1 P at 1.47 Å, 1 Mg at 2.02 Å
O ×4 at 0.1947 0.3185 0.0506; neighbours 1 P at 1.46 Å, 1 Mg at 2.03 Å
O ×4 at 0.2598 0.3058 0.7358; neighbours 2 P at 1.55–1.62 Å
O ×4 at 0.2253 0.9556 0.9738; neighbours 2 P at 1.55–1.63 Å
O ×4 at 0.4438 0.4629 0.7010; neighbours 2 P at 1.56–1.62 Å
O ×4 at 0.4725 0.2659 0.5035; neighbours 2 P at 1.56–1.61 Å
O ×4 at 0.9295 0.4258 0.8695; neighbours 1 P at 1.45 Å, 1 Mg at 2.05 Å
O ×4 at 0.5814 0.3642 0.6211; neighbours 2 P at 1.57 Å
O ×4 at 0.0944 0.3445 0.4016; neighbours 1 P at 1.46 Å, 1 Mg at 2.09 Å
Volume 204.2 Å³ per formula unit, formation energy -40.62 eV per formula unit

---

### Ho3Tm
Space group P6_3/mmc (No. 194), 8 atoms in the conventional cell
Cell: a = 7.055 Å, c = 5.595 Å
Ho ×6 at 0.1668 0.3337 0.2500; neighbours 4 Tm at 3.46–3.53 Å, 8 Ho at 3.46–3.53 Å
Tm ×2 at 0.3333 0.6667 0.7500; neighbours 12 Ho at 3.46–3.53 Å
Volume 120.6 Å³ per formula unit, formation energy 0.00 eV per formula unit

---

### Cs2NaCeF6
Space group Fm-3m (No. 225), 40 atoms in the conventional cell
Cell: a = 9.158 Å
Cs ×8 at 0.2500 0.2500 0.7500; neighbours 12 F at 3.24 Å
Na ×4 at 0.5000 0.5000 0.5000; neighbours 6 F at 2.30 Å
Ce ×4 at 0.5000 0.5000 0.0000; neighbours 6 F at 2.28 Å
F ×24 at 0.2493 0.0000 0.0000; neighbours 1 Ce at 2.28 Å, 1 Na at 2.30 Å, 4 Cs at 3.24 Å
Volume 192.0 Å³ per formula unit, formation energy -35.32 eV per formula unit

---

### BaCuNdBO5
Space group P4bm (No. 100), 18 atoms in the conventional cell
Cell: a = 5.498 Å, c = 7.395 Å
Ba ×2 at 0.0000 0.0000 0.5061; neighbours 12 O at 2.77–3.18 Å
Nd ×2 at 0.0000 0.0000 0.9994; neighbours 8 O at 2.45–2.47 Å
Cu ×2 at 0.5000 0.0000 0.7778; neighbours 5 O at 1.93–2.38 Å
B ×2 at 0.0000 0.5000 0.2685; neighbours 3 O at 1.38 Å
O ×4 at 0.8437 0.6563 0.1798; neighbours 1 B at 1.38 Å, 2 Nd at 2.47 Å, 2 Ba at 3.18 Å
O ×2 at 0.5000 0.0000 0.4557; neighbours 1 B at 1.38 Å, 1 Cu at 2.38 Å, 4 Ba at 2.77 Å
O ×4 at 0.7522 0.2522 0.7972; neighbours 2 Cu at 1.93–1.97 Å, 2 Nd at 2.45 Å, 2 Ba at 2.90 Å
Volume 111.8 Å³ per formula unit, formation energy -25.37 eV per formula unit

---

### K2LiAlH6
Space group R-3m (No. 166), 60 atoms in the conventional cell
Cell: a = 5.513 Å, c = 26.876 Å
K ×6 at 0.3333 0.6667 0.7938; neighbours 12 H at 2.76–2.81 Å
K ×6 at 0.3333 0.6667 0.9526; neighbours 12 H at 2.77–2.86 Å
Li ×6 at 0.6667 0.3333 0.7405; neighbours 6 H at 1.99 Å
Al ×3 at 0.0000 0.0000 0.0000; neighbours 6 H at 1.76 Å
Al ×3 at 0.6667 0.3333 0.8333; neighbours 6 H at 1.75 Å
H ×18 at 0.4852 0.9704 0.7041; neighbours 1 Al at 1.76 Å, 1 Li at 1.99 Å, 4 K at 2.77–2.86 Å
H ×18 at 0.5212 0.0425 0.8727; neighbours 1 Al at 1.75 Å, 1 Li at 2.00 Å, 4 K at 2.76–2.80 Å
Volume 117.9 Å³ per formula unit, formation energy -3.56 eV per formula unit

---

### LiFe2F6
Space group P4_2nm (No. 102), 18 atoms in the conventional cell
Cell: a = 4.640 Å, c = 9.223 Å
Li ×2 at 0.0000 0.0000 0.6647; neighbours 6 F at 1.99–2.08 Å
Fe ×2 at 0.0000 0.0000 0.3349; neighbours 6 F at 2.00–2.08 Å
Fe ×2 at 0.0000 0.0000 0.0015; neighbours 6 F at 1.93–1.95 Å
F ×4 at 0.6964 0.6964 0.6585; neighbours 2 Fe at 1.94–2.08 Å, 1 Li at 1.99 Å
F ×4 at 0.2936 0.2936 0.0027; neighbours 2 Fe at 1.93–2.06 Å, 1 Li at 2.02 Å
F ×4 at 0.3050 0.3050 0.3419; neighbours 2 Fe at 1.95–2.00 Å, 1 Li at 2.08 Å
Volume 99.3 Å³ per formula unit, formation energy -24.34 eV per formula unit

---

### HfRhGa
Space group P-62m (No. 189), 9 atoms in the conventional cell
Cell: a = 7.275 Å, c = 3.203 Å
Hf ×3 at 0.3893 0.0000 0.5000; neighbours 5 Rh at 2.76–2.83 Å, 6 Ga at 2.91–2.99 Å, 6 Hf at 3.20–3.90 Å
Ga ×3 at 0.7238 0.0000 0.0000; neighbours 4 Rh at 2.57–2.66 Å, 6 Hf at 2.91–2.99 Å
Rh ×2 at 0.3333 0.6667 0.0000; neighbours 3 Ga at 2.66 Å, 6 Hf at 2.76 Å, 2 Rh at 3.20 Å
Rh ×1 at 0.0000 0.0000 0.5000; neighbours 6 Ga at 2.57 Å, 3 Hf at 2.83 Å, 2 Rh at 3.20 Å
Volume 48.9 Å³ per formula unit, formation energy -2.68 eV per formula unit

---

### Pd7P3
Space group R-3 (No. 148), 60 atoms in the conventional cell
Cell: a = 11.882 Å, c = 7.024 Å
P ×18 at 0.1931 0.1827 0.2861; neighbours 8 Pd at 2.28–2.69 Å
Pd ×18 at 0.4280 0.5002 0.6552; neighbours 3 P at 2.28–2.51 Å, 10 Pd at 2.72–3.11 Å
Pd ×18 at 0.2078 0.9707 0.3758; neighbours 4 P at 2.42–2.69 Å, 11 Pd at 2.81–3.31 Å
Pd ×6 at 0.3333 0.6667 0.8635; neighbours 3 P at 2.32 Å, 10 Pd at 2.76–3.09 Å
Volume 143.1 Å³ per formula unit, formation energy -4.98 eV per formula unit